# Relaxed crystal structures (computed, from a machine-learned potential, ±0.05 eV/atom)

### Ca3W2N4
Space group Pnna (No. 52), 36 atoms in the conventional cell
Cell: a = 5.917 Å, b = 9.951 Å, c = 9.309 Å
Ca ×8; neighbours 5 N at 2.44–2.73 Å
Ca ×4; neighbours 4 N at 2.51–2.72 Å
W ×4; neighbours 4 N at 1.98–2.02 Å, 2 W at 2.70 Å
W ×4; neighbours 4 N at 2.00–2.07 Å, 2 W at 2.70 Å
N ×8; neighbours 2 W at 2.00–2.02 Å, 3 Ca at 2.51–2.73 Å
N ×8; neighbours 2 W at 1.98–2.07 Å, 4 Ca at 2.44–2.72 Å
Volume 137.0 Å³ per formula unit, formation energy -0.548 eV/atom

### Ca3Y3N5
Space group P-1 (No. 2), 22 atoms in the conventional cell
Cell: a = 6.732 Å, b = 6.999 Å, c = 9.060 Å, α = 112.50 °, β = 100.10 °, γ = 103.34 °
Ca ×2; neighbours 4 N at 2.33–2.49 Å
Ca ×2; neighbours 5 N at 2.35–2.59 Å
Ca ×2; neighbours 5 N at 2.42–2.67 Å
Y ×2; neighbours 5 N at 2.23–2.65 Å
Y ×2; neighbours 5 N at 2.28–2.60 Å
Y ×2; neighbours 6 N at 2.34–3.14 Å
N ×2; neighbours 3 Y at 2.30–2.38 Å, 3 Ca at 2.43–2.47 Å
N ×2; neighbours 3 Y at 2.28–2.75 Å, 3 Ca at 2.39–2.49 Å
N ×2; neighbours 3 Y at 2.23–3.14 Å, 3 Ca at 2.33–2.67 Å
N ×2; neighbours 4 Y at 2.38–2.65 Å, 2 Ca at 2.46–2.54 Å
N ×2; neighbours 3 Y at 2.34–2.37 Å, 3 Ca at 2.48–2.62 Å
Volume 183.4 Å³ per formula unit, formation energy -1.268 eV/atom

### Ca2ZnN2
Space group I4/mmm (No. 139), 10 atoms in the conventional cell
Cell: a = 3.564 Å, c = 12.625 Å
Ca ×4; neighbours 5 N at 2.41–2.53 Å
Zn ×2; neighbours 2 N at 1.84 Å
N ×4; neighbours 1 Zn at 1.84 Å, 5 Ca at 2.41–2.53 Å
Volume 80.2 Å³ per formula unit, formation energy -0.764 eV/atom
Same arrangement of atoms: Sr2MgN2, Sr2CdN2, Sr2ZnN2, Cs2HgO2

### Ca5ZnN4
Space group Pmmn (No. 59), 20 atoms in the conventional cell
Cell: a = 7.490 Å, b = 7.785 Å, c = 5.869 Å
Ca ×8; neighbours 4 N at 2.38–2.52 Å
Ca ×2; neighbours 4 N at 2.34–2.36 Å
Zn ×2; neighbours 4 N at 2.18–2.23 Å
N ×4; neighbours 1 Zn at 2.18 Å, 5 Ca at 2.34–2.52 Å
N ×4; neighbours 1 Zn at 2.23 Å, 5 Ca at 2.36–2.48 Å
Volume 171.1 Å³ per formula unit, formation energy -0.618 eV/atom